# Si8C3 polymorphs (calculated, ±7 kJ/mol)

A) P-1, 161.8 Å³ per formula unit, relative energy 0.0 kJ/mol; a = 5.116 Å, b = 11.623 Å, c = 11.705 Å, α = 111.5 °, β = 90.3 °, γ = 91.6 °
   Si: 1 to 2 C at 1.83–2.00 Å, 2 to 4 Si at 2.25–2.66 Å
   C: 4 Si at 1.83–2.00 Å
B) P-1, 155.6 Å³ per formula unit, relative energy 67.7 kJ/mol; a = 4.903 Å, b = 12.139 Å, c = 12.159 Å, α = 61.3 °, β = 89.6 °, γ = 79.9 °
   Si: 1 to 2 C at 1.84–2.04 Å, 2 to 4 Si at 2.31–2.65 Å
   C: 4 Si at 1.84–2.04 Å

---

# Mg6VCO8 polymorphs (±10 kJ/mol)

1) Amm2, 152.8 Å³ per formula unit, energy above the lowest 0.0 kJ/mol
   Mg: 6 O at 2.01–2.39 Å
   V: 6 O at 2.12–2.20 Å
   C: 2 O at 1.35 Å
   O: 2 to 6 Mg at 2.01–2.39 Å, 0 to 2 V at 2.12–2.20 Å, 0 to 1 C at 1.35 Å

2) Amm2, 153.0 Å³ per formula unit, energy above the lowest 4.5 kJ/mol
   Mg: 6 O at 2.07–2.36 Å
   V: 6 O at 2.07 Å
   C: 2 O at 1.35 Å
   O: 4 to 6 Mg at 2.07–2.36 Å, 0 to 2 V at 2.07 Å, 0 to 1 C at 1.35 Å

---

# V4C3 polymorphs (±1.1 kcal/mol)

a) R-3m, 68.9 Å³ per formula unit, relative energy 0.0 kcal/mol; a = 2.923 Å, c = 27.915 Å
   V (0.000, 0.000, 0.877): 6 C at 2.08 Å, 12 V at 2.83–2.96 Å
   V (0.667, 0.333, 0.708): 3 C at 1.99 Å, 12 V at 2.83–2.92 Å
   C (0.333, 0.667, 0.921): 6 V at 1.99–2.08 Å
   C (0.667, 0.333, 0.833): 6 V at 2.08 Å

b) R3m, 68.7 Å³ per formula unit, relative energy 3.4 kcal/mol; a = 2.921 Å, c = 27.896 Å
   V (0.667, 0.333, 0.707): 6 C at 2.08–2.11 Å, 12 V at 2.86–2.94 Å
   V (0.667, 0.333, 0.958): 3 C at 1.98 Å, 12 V at 2.84–2.92 Å
   V (0.333, 0.667, 0.876): 3 C at 1.99 Å, 12 V at 2.84–2.92 Å
   V (0.000, 0.000, 0.794): 6 C at 2.07–2.08 Å, 12 V at 2.84–2.94 Å
   C (0.667, 0.333, 0.838): 6 V at 1.99–2.08 Å
   C (0.000, 0.000, 0.995): 6 V at 1.98–2.11 Å
   C (0.333, 0.667, 0.751): 6 V at 2.07 Å

---

# V2C polymorphs (±7 meV/atom)

1) Pbcn, 32.7 Å³ per formula unit, energy above the lowest 0 meV/atom; a = 4.537 Å, b = 5.743 Å, c = 5.016 Å
   V (0.244, 0.882, 0.577): 3 C at 2.01–2.04 Å, 12 V at 2.71–2.93 Å
   C (0.500, 0.873, 0.250): 6 V at 2.01–2.04 Å
2) Cmce, 32.5 Å³ per formula unit, energy above the lowest 27 meV/atom; a = 2.938 Å, b = 4.944 Å, c = 8.957 Å
   V (0.000, 0.831, 0.126): 3 C at 1.99–2.03 Å, 13 V at 2.66–3.32 Å
   C (0.000, 0.000, 0.500): 6 V at 1.99–2.03 Å
3) P-3m1, 32.5 Å³ per formula unit, energy above the lowest 8 meV/atom; a = 2.882 Å, c = 4.518 Å
   V (0.667, 0.333, 0.746): 3 C at 2.02 Å, 12 V at 2.78–2.88 Å
   C (0.000, 0.000, 0.000): 6 V at 2.02 Å

---

# Crystal structure (±0.03 eV/atom)

LiV2C4O12
Space group P-1 (No. 2), 19 atoms in the conventional cell
Cell: a = 4.642 Å, b = 5.629 Å, c = 7.261 Å, α = 74.53 °, β = 89.96 °, γ = 89.97 °
Li ×1 at 0.5000 0.5000 0.5000; neighbours 6 O at 2.16–2.21 Å
V ×1 at 0.5000 0.5000 0.0000; neighbours 6 O at 1.86–1.97 Å
V ×1 at 0.0000 0.0000 0.5000; neighbours 6 O at 1.94–2.05 Å
C ×2 at 0.4875 0.9862 0.7405; neighbours 3 O at 1.27–1.30 Å
C ×2 at 0.0023 0.4911 0.2384; neighbours 3 O at 1.26–1.30 Å
O ×2 at 0.8777 0.6487 0.6128; neighbours 1 C at 1.28 Å, 1 V at 2.01 Å, 1 Li at 2.19 Å
O ×2 at 0.8473 0.3822 0.8979; neighbours 1 C at 1.26 Å, 1 V at 1.96 Å
O ×2 at 0.7848 0.0005 0.2708; neighbours 1 C at 1.27 Å, 1 V at 1.94 Å
O ×2 at 0.7227 0.5037 0.2300; neighbours 1 C at 1.30 Å, 1 V at 1.97 Å, 1 Li at 2.21 Å
O ×2 at 0.6485 0.1257 0.6158; neighbours 1 C at 1.27 Å, 1 V at 2.05 Å, 1 Li at 2.16 Å
O ×2 at 0.6018 0.8262 0.8852; neighbours 1 C at 1.30 Å, 1 V at 1.86 Å
Volume 182.9 Å³ per formula unit, formation energy -1.829 eV/atom

---

# Crystal structures (±0.05 eV/atom)

### Li6MnVC2P2O14
Space group Pm (No. 6), 26 atoms in the conventional cell
Cell: a = 4.891 Å, b = 6.468 Å, c = 8.441 Å, β = 96.47 °
Li ×1 at 0.1961 0.5000 0.1031; neighbours 4 O at 1.85–2.10 Å
Li ×1 at 0.8052 0.0000 0.8969; neighbours 4 O at 1.88–2.10 Å
Li ×2 at 0.7312 0.7262 0.2714; neighbours 5 O at 2.08–2.24 Å
Li ×2 at 0.2682 0.2290 0.7284; neighbours 5 O at 2.08–2.21 Å
Mn ×1 at 0.7800 0.5000 0.6624; neighbours 6 O at 2.08–2.33 Å
V ×1 at 0.2101 0.0000 0.3277; neighbours 6 O at 2.06–2.20 Å
P ×1 at 0.2668 0.5000 0.4063; neighbours 4 O at 1.52–1.55 Å
P ×1 at 0.7358 0.0000 0.5919; neighbours 4 O at 1.52–1.55 Å
C ×1 at 0.3353 0.0000 0.0401; neighbours 3 O at 1.28 Å
C ×1 at 0.6638 0.5000 0.9631; neighbours 3 O at 1.27–1.29 Å
O ×1 at 0.0838 0.0000 0.0692; neighbours 1 C at 1.28 Å, 1 Li at 1.88 Å, 1 V at 2.20 Å
O ×1 at 0.5950 0.5000 0.1057; neighbours 1 C at 1.29 Å, 3 Li at 1.95–2.08 Å
O ×1 at 0.5199 0.0000 0.1625; neighbours 1 C at 1.29 Å, 1 V at 2.17 Å, 2 Li at 2.20 Å
O ×1 at 0.8365 0.0000 0.4282; neighbours 1 P at 1.52 Å, 1 V at 2.10 Å, 2 Li at 2.24 Å
O ×1 at 0.5849 0.5000 0.4234; neighbours 1 P at 1.55 Å, 2 Li at 2.12 Å, 1 Mn at 2.13 Å
O ×1 at 0.4177 0.0000 0.5700; neighbours 1 P at 1.55 Å, 2 Li at 2.18 Å, 1 V at 2.18 Å
O ×1 at 0.1765 0.5000 0.5729; neighbours 1 P at 1.52 Å, 1 Mn at 2.16 Å, 2 Li at 2.21 Å
O ×1 at 0.4766 0.5000 0.8420; neighbours 1 C at 1.29 Å, 2 Li at 2.19 Å, 1 Mn at 2.24 Å
O ×1 at 0.4026 0.0000 0.8979; neighbours 1 C at 1.28 Å, 3 Li at 1.97–2.11 Å
O ×1 at 0.9149 0.5000 0.9365; neighbours 1 C at 1.27 Å, 1 Li at 1.85 Å, 1 Mn at 2.33 Å
O ×2 at 0.1555 0.6845 0.3040; neighbours 1 P at 1.54 Å, 1 V at 2.06 Å, 2 Li at 2.08–2.10 Å
O ×2 at 0.8443 0.8153 0.6962; neighbours 1 P at 1.54 Å, 1 Mn at 2.08 Å, 2 Li at 2.08–2.10 Å
Volume 265.3 Å³ per formula unit, formation energy −2.327 eV/atom

### Li4Co2V3Sb3O16
Space group Cm (No. 8), 56 atoms in the conventional cell
Cell: a = 10.458 Å, b = 6.004 Å, c = 9.667 Å, β = 90.60 °
Li ×2 at 0.3348 0.0000 0.1252; neighbours 4 O at 1.92–2.20 Å
Li ×2 at 0.0150 0.0000 0.0097; neighbours 4 O at 1.72–2.05 Å
Li ×2 at 0.0065 0.0000 0.4954; neighbours 4 O at 1.78–1.92 Å
Li ×2 at 0.1732 0.5000 0.5985; neighbours 4 O at 1.94–2.08 Å
V ×2 at 0.1695 0.0000 0.7831; neighbours 6 O at 1.98–2.09 Å
V ×4 at 0.0817 0.2546 0.2856; neighbours 6 O at 1.98–2.06 Å
Co ×2 at 0.3262 0.0000 0.4837; neighbours 6 O at 1.99–2.44 Å
Co ×2 at 0.1554 0.5000 0.0223; neighbours 6 O at 2.06–2.35 Å
Sb ×4 at 0.4164 0.7526 0.7845; neighbours 6 O at 1.94–2.02 Å
Sb ×2 at 0.3285 0.5000 0.2846; neighbours 6 O at 1.96–2.01 Å
O ×4 at 0.4181 0.7337 0.3985; neighbours 1 Li at 1.92 Å, 1 Sb at 2.01 Å, 1 V at 2.04 Å, 1 Co at 2.04 Å
O ×2 at 0.4865 0.0000 0.6691; neighbours 2 Sb at 2.00 Å, 1 Li at 2.08 Å, 1 Co at 2.44 Å
O ×2 at 0.3397 0.0000 0.8976; neighbours 2 Sb at 2.02 Å, 1 V at 2.09 Å, 1 Li at 2.20 Å
O ×2 at 0.4960 0.5000 0.6794; neighbours 1 Li at 1.78 Å, 2 Sb at 2.01 Å, 1 V at 2.06 Å
O ×2 at 0.4913 0.5000 0.1856; neighbours 1 Li at 1.72 Å, 1 Sb at 1.96 Å, 2 V at 2.04 Å
O ×4 at 0.2609 0.7716 0.6737; neighbours 1 Sb at 1.94 Å, 1 V at 1.98 Å, 1 Li at 2.00 Å, 1 Co at 2.40 Å
O ×2 at 0.3474 0.5000 0.8974; neighbours 2 Sb at 2.01 Å, 1 Li at 2.05 Å, 1 Co at 2.35 Å
O ×2 at 0.1550 0.0000 0.3930; neighbours 1 Li at 1.85 Å, 1 Co at 1.99 Å, 2 V at 2.00 Å
O ×4 at 0.2407 0.2759 0.1660; neighbours 1 Li at 1.97 Å, 1 Sb at 1.99 Å, 1 V at 2.04 Å, 1 Co at 2.12 Å
O ×2 at 0.1719 0.5000 0.3982; neighbours 1 Li at 1.94 Å, 1 Sb at 1.98 Å, 2 V at 2.06 Å
O ×4 at 0.0764 0.2349 0.8918; neighbours 1 Li at 1.93 Å, 1 Sb at 1.96 Å, 1 V at 2.01 Å, 1 Co at 2.19 Å
O ×2 at 0.0142 0.5000 0.1694; neighbours 1 Li at 1.92 Å, 2 V at 1.98 Å, 1 Co at 2.06 Å
Volume 303.5 Å³ per formula unit, formation energy −1.998 eV/atom

### TbCoSi
Space group P4/nmm (No. 129), 6 atoms in the conventional cell, origin choice 2
Cell: a = 3.930 Å, c = 6.756 Å
Tb ×2 at 0.2500 0.2500 0.6774; neighbours 6 Si at 2.92–3.46 Å, 4 Co at 2.93 Å, 8 Tb at 3.67–3.93 Å
Co ×2 at 0.7500 0.2500 0.0000; neighbours 4 Si at 2.34 Å, 4 Co at 2.78 Å, 4 Tb at 2.93 Å
Si ×2 at 0.7500 0.7500 0.8111; neighbours 4 Co at 2.34 Å, 6 Tb at 2.92–3.46 Å
Volume 52.2 Å³ per formula unit, formation energy −0.750 eV/atom
Same arrangement of atoms: CeMnSi

### Zn2CuInS4
Space group I-42m (No. 121), 16 atoms in the conventional cell
Cell: a = 5.453 Å, c = 10.931 Å
Zn ×4 at 0.0000 0.5000 0.2500; neighbours 4 S at 2.34 Å
In ×2 at 0.0000 0.0000 0.5000; neighbours 4 S at 2.45 Å
Cu ×2 at 0.0000 0.0000 0.0000; neighbours 4 S at 2.32 Å
S ×8 at 0.2394 0.2394 0.1283; neighbours 1 Cu at 2.32 Å, 2 Zn at 2.34 Å, 1 In at 2.45 Å
Volume 162.5 Å³ per formula unit, formation energy −0.853 eV/atom
Same arrangement of atoms: AgZn2GaSe4, MnAg2GeTe4, AgZn2InTe4, Fe2AgGaTe4